## ScAPS2O12 (Cc), A = Ti, Zr and Hf (calculated, ±0.7 kcal/mol per atom)

| compound | a (Å) | b (Å) | c (Å) | β (°) | volume per formula unit (Å³) | formation energy (kcal/mol) |
| --- | --- | --- | --- | --- | --- | --- |
| ScTiPS2O12 | 14.847 | 8.575 | 22.049 | 90.7 | 233.9 | -956 |
| ScZrPS2O12 | 15.280 | 8.815 | 22.556 | 90.1 | 253.2 | -1005 |
| ScHfPS2O12 | 15.241 | 8.799 | 22.528 | 90.0 | 251.8 | -1011 |

* * *

## ScXRh2 (I4/mmm), X = Ti, Zr and Hf (±0.05 eV/atom)

| compound | a (Å) | c (Å) | X–Rh distance (Å) | formation energy from the elements (eV/atom) |
| --- | --- | --- | --- | --- |
| ScTiRh2 | 4.377 | 6.470 | 2.72 | -0.860 |
| ScZrRh2 | 4.562 | 6.513 | 2.80 | -0.914 |
| ScHfRh2 | 4.564 | 6.419 | 2.79 | -0.972 |